## Median bond lengths in relaxed crystals (computed, from a machine-learned potential)

| bond | neighbours | average length, median (Å) | average length, middle 80% (Å) | crystals | example |
| --- | --- | --- | --- | --- | --- |
| Nb(V)–F | 6 | 1.89 | 1.89–1.95 | 7 | AgNbF6 |

* * *

| bond | neighbours | average length, median (Å) | average length, middle 80% (Å) | crystals | example |
| --- | --- | --- | --- | --- | --- |
| Nb–F | 6 | 1.98 | 1.89–2.10 | 59 | BaXe5Nb2F22 |

* * *

| bond | neighbours | average length, median (Å) | average length, middle 80% (Å) | crystals | example |
| --- | --- | --- | --- | --- | --- |
| Nb(V)–N | 4 | 1.95 | 1.92–1.97 | 15 | Ba2NbN3 |

* * *

- Nb–N: neighbours 3, average length, median 2.16 Å, average length, middle 80% 1.94–2.20 Å, crystals 10, example Nb40N21O16
- Nb–N: neighbours 4, average length, median 1.96 Å, average length, middle 80% 1.93–2.17 Å, crystals 29, example Li3Sr2NbN4
- Nb–N: neighbours 5, average length, median 2.20 Å, average length, middle 80% 2.01–2.25 Å, crystals 13, example Nb16N13
- Nb–N: neighbours 6, average length, median 2.18 Å, average length, middle 80% 2.11–2.23 Å, crystals 29, example Nb2C3N6